# Crystal structures (computed, ±1.2 kcal/mol per atom)

BaSrPbMn2Al9O20
Space group P1 (No. 1), 34 atoms in the conventional cell
Cell: a = 4.949 Å, b = 9.528 Å, c = 9.638 Å, α = 99.88 °, β = 104.52 °, γ = 104.85 °
Ba ×1 at 0.0010 0.9948 0.9989; neighbours 11 O at 2.63–3.55 Å
Sr ×1 at 0.0049 0.2848 0.7270; neighbours 8 O at 2.46–3.21 Å
Mn ×1 at 0.4932 0.4979 0.4954; neighbours 6 O at 1.86–1.93 Å
Mn ×1 at 0.1402 0.6368 0.6336; neighbours 6 O at 1.92–2.22 Å
Al ×1 at 0.6195 0.9920 0.2873; neighbours 4 O at 1.73–1.79 Å
Al ×1 at 0.3580 0.7137 0.0160; neighbours 4 O at 1.73–1.76 Å
Al ×1 at 0.3772 0.0149 0.7137; neighbours 4 O at 1.73–1.79 Å
Al ×1 at 0.6577 0.2843 0.9912; neighbours 4 O at 1.74–1.79 Å
Al ×1 at 0.2501 0.1521 0.4282; neighbours 4 O at 1.73–1.79 Å
Al ×1 at 0.6896 0.5729 0.8510; neighbours 4 O at 1.73–1.79 Å
Al ×1 at 0.7465 0.8551 0.5735; neighbours 4 O at 1.74–1.78 Å
Al ×1 at 0.3247 0.4227 0.1548; neighbours 4 O at 1.75–1.79 Å
Al ×1 at 0.8554 0.3617 0.3609; neighbours 6 O at 1.88–2.02 Å
Pb ×1 at 0.9538 0.7206 0.2779; neighbours 5 O at 2.33–2.81 Å
O ×1 at 0.2617 0.1268 0.6030; neighbours 2 Al at 1.73 Å, 1 Sr at 2.54 Å
O ×1 at 0.5569 0.3949 0.8748; neighbours 2 Al at 1.73 Å, 2 Sr at 2.58–3.21 Å
O ×1 at 0.7408 0.8787 0.3981; neighbours 2 Al at 1.74–1.75 Å, 1 Pb at 2.36 Å
O ×1 at 0.4706 0.5998 0.1283; neighbours 2 Al at 1.75 Å, 1 Pb at 2.33 Å
O ×1 at 0.4497 0.6922 0.5482; neighbours 1 Al at 1.77 Å, 2 Mn at 1.92 Å
O ×1 at 0.1958 0.4434 0.3101; neighbours 2 Al at 1.77–1.89 Å, 1 Mn at 1.90 Å
O ×1 at 0.5558 0.3101 0.4516; neighbours 2 Al at 1.78–1.91 Å, 1 Mn at 1.89 Å, 1 Sr at 3.09 Å
O ×1 at 0.7915 0.5476 0.6851; neighbours 1 Al at 1.79 Å, 2 Mn at 1.93 Å, 1 Sr at 3.01 Å
O ×1 at 0.7140 0.0008 0.6978; neighbours 2 Al at 1.74 Å, 1 Sr at 2.65 Å, 1 Ba at 2.91 Å
O ×1 at 0.0256 0.2989 0.0074; neighbours 2 Al at 1.75 Å, 1 Sr at 2.66 Å, 1 Ba at 2.85 Å
O ×1 at 0.2864 0.0128 0.2978; neighbours 2 Al at 1.74 Å, 1 Pb at 2.79 Å, 1 Ba at 2.83 Å
O ×1 at 0.9925 0.7005 0.9899; neighbours 2 Al at 1.73 Å, 1 Ba at 2.78 Å, 1 Pb at 2.81 Å
O ×1 at 0.0948 0.8375 0.6612; neighbours 2 Al at 1.78 Å, 1 Mn at 1.96 Å, 1 Ba at 3.54 Å
O ×1 at 0.6003 0.3306 0.1671; neighbours 3 Al at 1.79–1.90 Å, 1 Ba at 3.55 Å
O ×1 at 0.8996 0.1701 0.3430; neighbours 3 Al at 1.79–1.88 Å
O ×1 at 0.4183 0.6620 0.8447; neighbours 2 Al at 1.76 Å, 1 Mn at 2.09 Å, 1 Ba at 3.48 Å
O ×1 at 0.7950 0.5553 0.4148; neighbours 2 Mn at 1.86–2.22 Å, 1 Al at 1.95 Å, 1 Pb at 2.33 Å
O ×1 at 0.1646 0.4358 0.5616; neighbours 2 Mn at 1.89–1.97 Å, 1 Al at 2.02 Å, 1 Sr at 2.46 Å
O ×1 at 0.4431 0.1001 0.8986; neighbours 2 Al at 1.74 Å, 2 Ba at 2.64–3.16 Å
O ×1 at 0.5713 0.8980 0.1076; neighbours 2 Al at 1.73 Å, 2 Ba at 2.63–3.18 Å
Volume 411.5 Å³ per formula unit, formation energy -2431 kcal/mol

---

Mg4Si7
Space group Cm (No. 8), 44 atoms in the conventional cell
Cell: a = 25.604 Å, b = 3.594 Å, c = 8.837 Å, β = 96.74 °
Mg ×2 at 0.9005 0.5000 0.8501; neighbours 5 Si at 2.84–2.95 Å, 1 Mg at 3.47 Å
Mg ×2 at 0.6607 0.5000 0.3222; neighbours 3 Si at 2.86–2.87 Å, 6 Mg at 3.15–3.30 Å
Mg ×2 at 0.5683 0.0000 0.1698; neighbours 6 Si at 2.65–2.86 Å, 2 Mg at 3.15 Å
Mg ×2 at 0.7182 0.0000 0.6056; neighbours 4 Si at 2.74–2.76 Å, 5 Mg at 3.00–3.29 Å
Mg ×2 at 0.8061 0.5000 0.5339; neighbours 7 Si at 2.72–2.92 Å, 3 Mg at 3.00–3.47 Å
Mg ×2 at 0.9945 0.0000 0.6412; neighbours 6 Si at 2.70–2.87 Å, 2 Mg at 3.29 Å
Mg ×2 at 0.6013 0.0000 0.6247; neighbours 5 Si at 2.77–2.85 Å, 3 Mg at 3.02–3.29 Å
Mg ×2 at 0.6943 0.0000 0.0358; neighbours 9 Si at 2.68–3.14 Å, 2 Mg at 3.30 Å
Si ×2 at 0.8546 0.0000 0.1519; neighbours 4 Si at 2.36–2.44 Å
Si ×2 at 0.9197 0.5000 0.5278; neighbours 3 Si at 2.32–2.45 Å, 4 Mg at 2.73–2.95 Å
Si ×2 at 0.9841 0.0000 0.9419; neighbours 3 Si at 2.33–2.47 Å, 3 Mg at 2.70–2.84 Å
Si ×2 at 0.8712 0.0000 0.4198; neighbours 3 Si at 2.32–2.36 Å, 2 Mg at 2.72 Å
Si ×2 at 0.6737 0.5000 0.7868; neighbours 2 Si at 2.38–2.42 Å, 6 Mg at 2.74–2.85 Å
Si ×2 at 0.6101 0.5000 0.9626; neighbours 3 Si at 2.38–2.56 Å, 4 Mg at 2.82–2.86 Å
Si ×2 at 0.9832 0.5000 0.3412; neighbours 5 Si at 2.45–2.59 Å, 1 Mg at 2.80 Å
Si ×2 at 0.8127 0.0000 0.7879; neighbours 2 Si at 2.37 Å, 5 Mg at 2.74–2.88 Å
Si ×2 at 0.7904 0.5000 0.1593; neighbours 5 Si at 2.44–2.58 Å, 2 Mg at 3.14 Å
Si ×2 at 0.9478 0.0000 0.1712; neighbours 4 Si at 2.33–2.45 Å
Si ×2 at 0.5555 0.5000 0.4009; neighbours 2 Si at 2.59 Å, 6 Mg at 2.77–2.86 Å
Si ×2 at 0.7480 0.0000 0.3150; neighbours 2 Si at 2.58 Å, 6 Mg at 2.68–2.92 Å
Si ×2 at 0.7661 0.5000 0.8843; neighbours 4 Si at 2.37–2.44 Å, 2 Mg at 3.00 Å
Si ×2 at 0.5428 0.0000 0.8698; neighbours 4 Si at 2.47–2.56 Å, 4 Mg at 2.65–2.87 Å
Volume 201.9 Å³ per formula unit, formation energy 45 kcal/mol

---

Gd3NbO7
Space group P1 (No. 1), 22 atoms in the conventional cell
Cell: a = 5.407 Å, b = 7.525 Å, c = 8.147 Å, α = 63.24 °, β = 89.91 °, γ = 89.66 °
Gd ×1 at 0.0153 0.5130 0.4769; neighbours 8 O at 2.29–3.25 Å
Gd ×1 at 0.9862 0.0304 0.4337; neighbours 8 O at 2.29–3.19 Å
Gd ×1 at 0.4903 0.6634 0.7076; neighbours 7 O at 2.13–2.68 Å
Gd ×1 at 0.5395 0.1575 0.6991; neighbours 7 O at 2.16–2.59 Å
Gd ×1 at 0.5115 0.8813 0.2020; neighbours 7 O at 2.13–2.67 Å
Gd ×1 at 0.4609 0.3864 0.2099; neighbours 7 O at 2.16–2.59 Å
Nb ×1 at 0.0016 0.2771 0.9551; neighbours 6 O at 1.96–2.03 Å
Nb ×1 at 0.9985 0.7774 0.9547; neighbours 6 O at 1.94–2.03 Å
O ×1 at 0.7463 0.7666 0.4365; neighbours 4 Gd at 2.13–2.42 Å
O ×1 at 0.2460 0.3447 0.7546; neighbours 1 Nb at 1.98 Å, 3 Gd at 2.29–2.62 Å
O ×1 at 0.8737 0.0236 0.9549; neighbours 2 Nb at 1.97–2.03 Å, 2 Gd at 2.59–2.67 Å
O ×1 at 0.2523 0.2513 0.4623; neighbours 4 Gd at 2.16–2.39 Å
O ×1 at 0.2922 0.8886 0.8072; neighbours 1 Nb at 1.94 Å, 3 Gd at 2.25–3.19 Å
O ×1 at 0.2001 0.6795 0.1853; neighbours 1 Nb at 2.00 Å, 3 Gd at 2.32–2.54 Å
O ×1 at 0.7976 0.8679 0.7223; neighbours 1 Nb at 2.02 Å, 3 Gd at 2.31–2.52 Å
O ×1 at 0.7037 0.6563 0.0971; neighbours 1 Nb at 1.94 Å, 3 Gd at 2.24–3.25 Å
O ×1 at 0.1251 0.5215 0.9562; neighbours 2 Nb at 1.96–2.03 Å, 2 Gd at 2.59–2.68 Å
O ×1 at 0.2552 0.7769 0.4730; neighbours 4 Gd at 2.13–2.42 Å
O ×1 at 0.7551 0.1988 0.1556; neighbours 1 Nb at 1.98 Å, 3 Gd at 2.29–2.61 Å
O ×1 at 0.7565 0.4057 0.7585; neighbours 1 Nb at 1.96 Å, 3 Gd at 2.29–2.49 Å
O ×1 at 0.2446 0.1378 0.1511; neighbours 1 Nb at 1.96 Å, 3 Gd at 2.29–2.50 Å
O ×1 at 0.7477 0.2944 0.4465; neighbours 4 Gd at 2.16–2.40 Å
Volume 148.0 Å³ per formula unit, formation energy -904 kcal/mol

---

Na7Zn2Ta2Si3P3O24
Space group P1 (No. 1), 123 atoms in the conventional cell
Cell: a = 8.885 Å, b = 8.918 Å, c = 22.133 Å, α = 89.66 °, β = 89.85 °, γ = 60.28 °
Na: neighbours 6 to 8 O at 2.23–3.04 Å
Ta: neighbours 6 O at 1.87–2.13 Å
Zn: neighbours 5 to 6 O at 1.93–2.34 Å
Si: neighbours 4 O at 1.57–1.71 Å
P: neighbours 4 O at 1.49–1.59 Å
O: neighbours 0 to 1 Si at 1.57–1.71 Å, 0 to 1 Ta at 1.87–2.13 Å, 0 to 3 Na at 2.23–3.04 Å, 0 to 1 P at 1.49–1.59 Å, 0 to 1 Zn at 1.93–2.34 Å
Volume 507.7 Å³ per formula unit, formation energy -2502 kcal/mol

---

Mg2EuCu9
Space group P6_3/mmc (No. 194), 24 atoms in the conventional cell
Cell: a = 5.055 Å, c = 16.126 Å
Eu ×2 at 0.3333 0.6667 0.7500; neighbours 18 Cu at 2.92–3.27 Å, 2 Mg at 3.52 Å
Mg ×4 at 0.3333 0.6667 0.9686; neighbours 12 Cu at 2.86–2.96 Å, 3 Mg at 3.09 Å, 1 Eu at 3.52 Å
Cu ×2 at 0.6667 0.3333 0.7500; neighbours 9 Cu at 2.53–2.92 Å, 3 Eu at 2.92 Å
Cu ×12 at 0.8317 0.6634 0.8784; neighbours 7 Cu at 2.45–2.55 Å, 3 Mg at 2.86–2.92 Å, 2 Eu at 3.27 Å
Cu ×2 at 0.0000 0.0000 0.2500; neighbours 9 Cu at 2.54–2.92 Å, 3 Eu at 2.92 Å
Cu ×2 at 0.0000 0.0000 0.5000; neighbours 6 Cu at 2.45 Å, 6 Mg at 2.96 Å
Volume 178.4 Å³ per formula unit, formation energy -28 kcal/mol

---

MgMo2O4
Space group Cm (No. 8), 112 atoms in the conventional cell
Cell: a = 10.640 Å, b = 5.929 Å, c = 20.760 Å, β = 104.64 °
Mg ×2 at 0.6133 0.5000 0.9651; neighbours 4 O at 1.91 Å
Mg ×2 at 0.6112 0.0000 0.8713; neighbours 6 O at 1.97–2.17 Å
Mg ×2 at 0.4299 0.0000 0.7289; neighbours 4 O at 1.90–1.97 Å
Mg ×2 at 0.4220 0.5000 0.6248; neighbours 6 O at 1.94–2.17 Å
Mg ×2 at 0.6395 0.5000 0.3765; neighbours 6 O at 2.00–2.20 Å
Mg ×2 at 0.5389 0.5000 0.5086; neighbours 6 O at 2.00–2.20 Å
Mg ×2 at 0.3431 0.0000 0.1201; neighbours 6 O at 2.01–2.11 Å
Mg ×2 at 0.2432 0.0000 0.2495; neighbours 6 O at 2.02–2.05 Å
Mo ×4 at 0.8494 0.2828 0.8773; neighbours 6 O at 2.03–2.17 Å, 2 Mo at 2.47–2.58 Å
Mo ×2 at 0.7486 0.0000 0.7431; neighbours 6 O at 2.01–2.19 Å, 2 Mo at 2.51 Å
Mo ×2 at 0.6661 0.0000 0.4309; neighbours 3 O at 1.92–2.04 Å, 1 Mo at 2.21 Å
Mo ×4 at 0.6702 0.7849 0.6365; neighbours 6 O at 2.03–2.20 Å, 2 Mo at 2.51–2.55 Å
Mo ×2 at 0.5384 0.5000 0.7635; neighbours 6 O at 2.04–2.31 Å
Mo ×2 at 0.3657 0.5000 0.1749; neighbours 3 O at 1.94 Å, 1 Mo at 2.22 Å
Mo ×4 at 0.4061 0.2195 0.3813; neighbours 6 O at 2.07–2.22 Å, 1 Mo at 2.60 Å
Mo ×2 at 0.3729 0.0000 0.5404; neighbours 4 O at 1.93–1.95 Å
Mo ×4 at 0.0805 0.2187 0.1181; neighbours 6 O at 2.06–2.24 Å, 1 Mo at 2.59 Å
Mo ×2 at 0.6187 0.0000 0.3211; neighbours 3 O at 1.95 Å, 1 Mo at 2.21 Å
Mo ×2 at 0.9505 0.5000 0.9786; neighbours 6 O at 2.02–2.13 Å, 2 Mo at 2.47 Å
Mo ×2 at 0.3269 0.5000 0.0649; neighbours 3 O at 1.93–2.10 Å, 1 Mo at 2.22 Å
O ×4 at 0.5385 0.2198 0.9293; neighbours 2 Mg at 1.91–2.05 Å, 2 Mo at 2.03 Å
O ×2 at 0.4230 0.0000 0.8195; neighbours 2 Mg at 1.90–2.02 Å, 2 Mo at 2.05 Å
O ×2 at 0.7610 0.5000 0.9282; neighbours 1 Mg at 1.91 Å, 3 Mo at 2.02–2.04 Å
O ×2 at 0.9083 0.0000 0.8251; neighbours 4 Mo at 2.08–2.17 Å
O ×4 at 0.3673 0.7067 0.6995; neighbours 2 Mg at 1.91–2.17 Å, 3 Mo at 2.12–2.31 Å
O ×4 at 0.6679 0.2356 0.8036; neighbours 3 Mo at 2.11–2.19 Å, 1 Mg at 2.17 Å
O ×2 at 0.7398 0.0000 0.5778; neighbours 1 Mg at 1.94 Å, 2 Mo at 2.03 Å
O ×2 at 0.7951 0.0000 0.9209; neighbours 1 Mg at 1.97 Å, 2 Mo at 2.06 Å
O ×2 at 0.5687 0.0000 0.6817; neighbours 1 Mg at 1.97 Å, 3 Mo at 2.01–2.05 Å
O ×4 at 0.5937 0.7153 0.4467; neighbours 2 Mo at 1.92–2.15 Å, 2 Mg at 2.00–2.09 Å
O ×2 at 0.7278 0.5000 0.5821; neighbours 3 Mo at 1.95–2.20 Å, 1 Mg at 2.20 Å
O ×4 at 0.4886 0.7434 0.5695; neighbours 2 Mo at 1.95–2.09 Å, 2 Mg at 2.08 Å
O ×2 at 0.4493 0.5000 0.3311; neighbours 1 Mg at 2.00 Å, 2 Mo at 2.07 Å
O ×2 at 0.6098 0.5000 0.6810; neighbours 3 Mo at 2.04–2.10 Å, 1 Mg at 2.04 Å
O ×2 at 0.3622 0.5000 0.4428; neighbours 1 Mg at 2.03 Å, 3 Mo at 2.04–2.22 Å
O ×2 at 0.4303 0.0000 0.3057; neighbours 3 Mo at 1.95–2.10 Å, 1 Mg at 2.04 Å
O ×4 at 0.2697 0.2233 0.1804; neighbours 2 Mo at 1.95–2.10 Å, 2 Mg at 2.02–2.10 Å
O ×4 at 0.2151 0.2217 0.3185; neighbours 2 Mo at 1.95–2.12 Å, 2 Mg at 2.02–2.08 Å
O ×2 at 0.1564 0.0000 0.0605; neighbours 2 Mg at 1.92–2.06 Å, 2 Mo at 2.06 Å
O ×2 at 0.3355 0.0000 0.4444; neighbours 3 Mo at 1.93–2.11 Å, 1 Mg at 2.20 Å
O ×2 at 0.5542 0.5000 0.1937; neighbours 3 Mo at 1.94–2.11 Å, 1 Mg at 2.05 Å
O ×2 at 0.1257 0.5000 0.0556; neighbours 4 Mo at 2.10–2.24 Å
O ×4 at 0.3982 0.2103 0.0500; neighbours 3 Mo at 1.93–2.13 Å, 1 Mg at 2.11 Å
O ×2 at 0.5334 0.0000 0.1665; neighbours 1 Mg at 2.01 Å, 2 Mo at 2.07 Å
Volume 79.2 Å³ per formula unit, formation energy -322 kcal/mol

---

InAs
Space group F-43m (No. 216), 8 atoms in the conventional cell
Cell: a = 6.049 Å
In ×4 at 0.7500 0.2500 0.2500; neighbours 4 As at 2.62 Å
As ×4 at 0.5000 0.0000 0.0000; neighbours 4 In at 2.62 Å
Volume 55.3 Å³ per formula unit, formation energy -16 kcal/mol

---

LaGaO3
Space group R-3c (No. 167), 30 atoms in the conventional cell
Cell: a = 5.509 Å, c = 13.262 Å
La ×6 at 0.6667 0.3333 0.5833; neighbours 12 O at 2.42–3.08 Å
Ga ×6 at 0.0000 0.0000 0.0000; neighbours 6 O at 1.96 Å
O ×18 at 0.0000 0.4401 0.7500; neighbours 2 Ga at 1.96 Å, 4 La at 2.42–3.08 Å
Volume 58.1 Å³ per formula unit, formation energy -356 kcal/mol